## NiSiN2 polymorphs (calculated, ±7 meV/atom)

a) Pna2_1, 40.2 Å³ per formula unit, energy above the lowest 0 meV/atom; a = 5.090 Å, b = 6.481 Å, c = 4.875 Å
   Si (0.073, 0.375, 0.006): 4 N at 1.72–1.74 Å
   Ni (0.064, 0.874, 0.992): 4 N at 2.01–2.06 Å
   N (0.055, 0.404, 0.361): 2 Si at 1.72–1.74 Å, 2 Ni at 2.01–2.05 Å
   N (0.100, 0.845, 0.412): 2 Si at 1.74 Å, 2 Ni at 2.04–2.06 Å

b) Pbca, 40.5 Å³ per formula unit, energy above the lowest 51 meV/atom; a = 4.973 Å, b = 10.063 Å, c = 12.938 Å
   Si (0.684, 0.030, 0.687): 4 N at 1.72–1.74 Å
   Si (0.801, 0.283, 0.562): 4 N at 1.73–1.76 Å
   Ni (0.717, 0.974, 0.938): 4 N at 1.98–2.08 Å
   Ni (0.828, 0.288, 0.806): 4 N at 2.05–2.09 Å
   N (0.642, 0.474, 0.794): 2 Si at 1.73 Å, 2 Ni at 1.99–2.09 Å
   N (0.650, 0.278, 0.951): 2 Si at 1.73 Å, 2 Ni at 2.07 Å
   N (0.695, 0.448, 0.578): 2 Si at 1.74–1.76 Å, 2 Ni at 1.98–2.08 Å
   N (0.695, 0.200, 0.673): 2 Si at 1.72–1.74 Å, 2 Ni at 2.05 Å

c) P6_3/mmc, 36.9 Å³ per formula unit, energy above the lowest 749 meV/atom; a = 2.704 Å, c = 11.637 Å
   Si (0.333, 0.667, 0.250): 6 N at 1.91 Å
   Ni (0.000, 0.000, 0.000): 2 N at 1.81 Å
   N (0.000, 0.000, 0.844): 1 Ni at 1.81 Å, 3 Si at 1.91 Å